Lowest-energy products of mixtures of solids, 0 K (computed, from a machine-learned potential)

2 SmF3 + 3 Sr ⟶ 2 Sm + 3 SrF2   -310 ± 20 kJ/mol
25 DyCl3 + 14 Sc ⟶ 5 Dy5Cl11 + 2 Sc7Cl10   -129 ± 80 kJ/mol
2 Al2S3 + 21 Ni ⟶ 4 Ni3Al + 3 Ni3S2   -49 ± 100 kJ/mol
5 Sb2S3 + 9 Np ⟶ 10 Sb + 3 Np3S5   -3882 ± 300 kJ/mol